# Co polymorphs (calculated, ±7 meV/atom)

A) P4_2/mnm, 11.3 Å³ per formula unit, energy above the lowest 127 meV/atom; a = 8.351 Å, c = 4.520 Å
   Co (0.095, 0.905, 0.500): 13 Co at 2.23–2.77 Å
   Co (0.363, 0.974, 0.500): 14 Co at 2.32–2.79 Å
   Co (0.450, 0.256, 0.500): 11 Co at 2.29–2.61 Å
   Co (0.308, 0.692, 0.248): 13 Co at 2.24–2.77 Å

B) Fm-3m, 10.8 Å³ per formula unit, energy above the lowest 9 meV/atom; a = 3.510 Å
   Co (0.000, 0.000, 0.000): 12 Co at 2.48 Å

C) P6_3/mmc, 10.7 Å³ per formula unit, energy above the lowest 0 meV/atom; a = 2.484 Å, c = 4.024 Å
   Co (0.333, 0.667, 0.250): 12 Co at 2.47 Å

D) P6_3/mmc, 10.8 Å³ per formula unit, energy above the lowest 3 meV/atom; a = 2.484 Å, c = 8.067 Å
   Co (0.000, 0.000, 0.000): 12 Co at 2.47 Å
   Co (0.333, 0.667, 0.250): 12 Co at 2.47 Å

---

# Crystal structures (±0.05 eV per atom)

CoZrO3
Space group Pnma (No. 62), 20 atoms in the conventional cell
Cell: a = 5.366 Å, b = 8.099 Å, c = 4.991 Å
Zr ×4 at 0.4268 0.2500 0.5410
Co ×4 at 0.0000 0.0000 0.5000
O ×4 at 0.9176 0.7500 0.6683
O ×8 at 0.6948 0.0891 0.6915
Volume 54.2 Å³ per formula unit, formation energy -13.40 eV per formula unit

OsCo3
Space group I4/mmm (No. 139), 8 atoms in the conventional cell
Cell: a = 3.562 Å, c = 7.135 Å
Co ×4 at 0.0000 0.5000 0.2500
Co ×2 at 0.0000 0.0000 0.5000
Os ×2 at 0.0000 0.0000 0.0000
Volume 45.3 Å³ per formula unit, formation energy 0.63 eV per formula unit
Same arrangement of atoms: WRe3, CsYb3, LaTb3

OsCo
Space group P-6m2 (No. 187), 2 atoms in the conventional cell
Cell: a = 2.646 Å, c = 4.097 Å
Co ×1 at 0.3333 0.6667 0.5000
Os ×1 at 0.0000 0.0000 0.0000
Volume 24.8 Å³ per formula unit, formation energy 0.34 eV per formula unit
Same arrangement of atoms: TcRu, ReIr, MoOs, SmHf

Sc2OsCo
Space group Fm-3m (No. 225), 16 atoms in the conventional cell
Cell: a = 6.339 Å
Sc ×8 at 0.2500 0.2500 0.7500
Co ×4 at 0.0000 0.0000 0.0000
Os ×4 at 0.5000 0.5000 0.5000
Volume 63.7 Å³ per formula unit, formation energy -1.42 eV per formula unit
Same arrangement of atoms: VWRe2, CoIrAl2, TiPd2In, CrFe2Sn

Tm2OsCo
Space group Fm-3m (No. 225), 16 atoms in the conventional cell
Cell: a = 6.646 Å
Tm ×8 at 0.7500 0.7500 0.2500
Co ×4 at 0.0000 0.5000 0.0000
Os ×4 at 0.0000 0.0000 0.0000
Volume 73.4 Å³ per formula unit, formation energy -0.77 eV per formula unit

Co2P
Space group Pnma (No. 62), 12 atoms in the conventional cell
Cell: a = 5.559 Å, b = 3.486 Å, c = 6.563 Å
Co ×4 at 0.5319 0.2500 0.6674
Co ×4 at 0.8564 0.7500 0.5653
P ×4 at 0.2466 0.7500 0.6217
Volume 31.8 Å³ per formula unit, formation energy -1.56 eV per formula unit

---

# QCo3 (R-3m), Q = Nd, Sm, Tb, Dy, Ho, Er, Tm and Lu

| compound | a (Å) | c (Å) | volume per formula unit (Å³) | Q–Co distance (Å) | formation energy from the elements (eV per formula unit) |
| --- | --- | --- | --- | --- | --- |
| NdCo3 | 5.044 | 24.667 | 60.4 | 2.91 | -0.38 |
| SmCo3 | 5.025 | 24.495 | 59.5 | 2.90 | -0.49 |
| TbCo3 | 4.997 | 24.315 | 58.4 | 2.88 | -0.63 |
| DyCo3 | 4.985 | 24.253 | 58.0 | 2.87 | -0.69 |
| HoCo3 | 4.977 | 24.191 | 57.7 | 2.87 | -0.72 |
| ErCo3 | 4.969 | 24.134 | 57.3 | 2.86 | -0.76 |
| TmCo3 | 4.960 | 24.083 | 57.0 | 2.85 | -0.79 |
| LuCo3 | 4.944 | 24.003 | 56.4 | 2.84 | -0.85 |

---

# TCo5 (P6/mmm), T = Sm, Gd, Tb, Dy, Ho and Er

- SmCo5: a 4.968 Å, c 3.943 Å, volume per formula unit 84.3 Å³, T–Co distance 2.87 Å, formation energy -0.47 eV per formula unit
- GdCo5: a 4.951 Å, c 3.940 Å, volume per formula unit 83.7 Å³, T–Co distance 2.86 Å, formation energy -0.55 eV per formula unit
- TbCo5: a 4.929 Å, c 3.944 Å, volume per formula unit 83.0 Å³, T–Co distance 2.85 Å, formation energy -0.61 eV per formula unit
- DyCo5: a 4.916 Å, c 3.946 Å, volume per formula unit 82.6 Å³, T–Co distance 2.84 Å, formation energy -0.64 eV per formula unit
- HoCo5: a 4.907 Å, c 3.945 Å, volume per formula unit 82.3 Å³, T–Co distance 2.83 Å, formation energy -0.65 eV per formula unit
- ErCo5: a 4.896 Å, c 3.946 Å, volume per formula unit 81.9 Å³, T–Co distance 2.83 Å, formation energy -0.68 eV per formula unit

---

# G2Co7 (R-3m), G = Nd, Sm, Tb, Dy, Ho, Er, Tm and Lu (±0.05 eV/atom)

- Nd2Co7: a 5.034 Å, c 36.432 Å, G–Co distance 2.91 Å, energy of formation -0.084 eV/atom
- Sm2Co7: a 5.011 Å, c 36.265 Å, G–Co distance 2.89 Å, energy of formation -0.110 eV/atom
- Tb2Co7: a 4.982 Å, c 36.070 Å, G–Co distance 2.87 Å, energy of formation -0.141 eV/atom
- Dy2Co7: a 4.968 Å, c 36.011 Å, G–Co distance 2.86 Å, energy of formation -0.152 eV/atom
- Ho2Co7: a 4.960 Å, c 35.940 Å, G–Co distance 2.85 Å, energy of formation -0.157 eV/atom
- Er2Co7: a 4.952 Å, c 35.875 Å, G–Co distance 2.84 Å, energy of formation -0.166 eV/atom
- Tm2Co7: a 4.942 Å, c 35.833 Å, G–Co distance 2.84 Å, energy of formation -0.171 eV/atom
- Lu2Co7: a 4.926 Å, c 35.745 Å, G–Co distance 2.82 Å, energy of formation -0.183 eV/atom

---

# ACoX (Pnma), distance from A to its nearest neighbours in Å

| A \ X | Si | Ge | Sn |
| --- | --- | --- | --- |
| Tb |  | 2.88 | 2.94 |
| Dy | 2.84 | 2.86 | 2.93 |
| Ho |  | 2.85 | 2.91 |
| Er | 2.82 | 2.84 | 2.89 |
| Tm | 2.82 | 2.84 | 2.89 |
| Lu | 2.82 | 2.84 | 2.89 |

---

# Crystal structures (±5 kJ/mol per atom)

Ti2Co
Space group Fd-3m (No. 227), 96 atoms in the conventional cell
Cell: a = 11.244 Å
Ti ×16; neighbours 6 Co at 2.47 Å, 12 Ti at 2.90–3.98 Å
Ti ×48; neighbours 4 Co at 2.58–2.88 Å, 10 Ti at 2.90–2.98 Å
Co ×32; neighbours 9 Ti at 2.47–2.88 Å, 3 Co at 2.83 Å
Volume 44.4 Å³ per formula unit, formation energy -77 kJ/mol

TiCo3
Space group P6_3/mmc (No. 194), 8 atoms in the conventional cell
Cell: a = 5.117 Å, c = 4.133 Å
Ti ×2; neighbours 12 Co at 2.56 Å, 6 Ti at 3.61 Å
Co ×6; neighbours 8 Co at 2.48–2.64 Å, 4 Ti at 2.56 Å
Volume 46.9 Å³ per formula unit, formation energy -78 kJ/mol

TiCo4
Space group I4/mmm (No. 139), 10 atoms in the conventional cell
Cell: a = 2.946 Å, c = 13.679 Å
Ti ×2; neighbours 10 Co at 2.53–2.82 Å, 4 Ti at 2.95 Å
Co ×4; neighbours 13 Co at 2.40–2.95 Å, 1 Ti at 2.82 Å
Co ×4; neighbours 10 Co at 2.50–2.95 Å, 4 Ti at 2.53 Å
Volume 59.4 Å³ per formula unit, formation energy -58 kJ/mol

TiCo2
Space group Fd-3m (No. 227), 24 atoms in the conventional cell
Cell: a = 6.669 Å
Ti ×8; neighbours 12 Co at 2.76 Å, 4 Ti at 2.89 Å
Co ×16; neighbours 6 Co at 2.36 Å, 6 Ti at 2.76 Å
Volume 37.1 Å³ per formula unit, formation energy -80 kJ/mol

TiCo
Space group Pm-3m (No. 221), 2 atoms in the conventional cell
Cell: a = 2.985 Å
Ti ×1; neighbours 8 Co at 2.58 Å, 6 Ti at 2.98 Å
Co ×1; neighbours 8 Ti at 2.58 Å, 6 Co at 2.98 Å
Volume 26.6 Å³ per formula unit, formation energy -74 kJ/mol

TiCo2Zn
Space group Fm-3m (No. 225), 16 atoms in the conventional cell
Cell: a = 5.803 Å
Ti ×4; neighbours 8 Co at 2.51 Å, 6 Zn at 2.90 Å
Zn ×4; neighbours 8 Co at 2.51 Å, 6 Ti at 2.90 Å
Co ×8; neighbours 4 Zn at 2.51 Å, 4 Ti at 2.51 Å, 6 Co at 2.90 Å
Volume 48.8 Å³ per formula unit, formation energy -141 kJ/mol

ZrTiCo4
Space group F-43m (No. 216), 24 atoms in the conventional cell
Cell: a = 6.801 Å
Zr ×4; neighbours 12 Co at 2.82 Å, 4 Ti at 2.94 Å
Ti ×4; neighbours 12 Co at 2.82 Å, 4 Zr at 2.94 Å
Co ×16; neighbours 6 Co at 2.39–2.41 Å, 3 Ti at 2.82 Å, 3 Zr at 2.82 Å
Volume 78.6 Å³ per formula unit, formation energy -175 kJ/mol

CoTl3
Space group P2_1/m (No. 11), 8 atoms in the conventional cell
Cell: a = 6.789 Å, b = 3.363 Å, c = 7.809 Å, β = 98.86 °
Tl ×2; neighbours 3 Co at 2.75–2.90 Å, 9 Tl at 3.21–3.36 Å
Tl ×2; neighbours 3 Co at 2.73–2.85 Å, 9 Tl at 3.07–3.36 Å
Tl ×2; neighbours 2 Co at 2.74 Å, 8 Tl at 3.07–3.36 Å
Co ×2; neighbours 8 Tl at 2.73–2.90 Å, 2 Co at 3.36 Å
Volume 88.1 Å³ per formula unit, formation energy 118 kJ/mol

---

# E2Co (Fd-3m), E = Ti, Zr and Hf (±1.2 kcal/mol per atom)

| compound | a (Å) | volume per formula unit (Å³) | E–Co distance (Å) | energy of formation (kcal/mol) |
| --- | --- | --- | --- | --- |
| Ti2Co | 11.244 | 44.4 | 2.47 | −19 |
| Zr2Co | 12.135 | 55.8 | 2.67 | −15 |
| Hf2Co | 12.004 | 54.1 | 2.65 | −21 |

---

# XCo2 (Fd-3m), X = La, Nd, Gd, Dy, Ho, Yb and Lu (±0.05 eV per atom)

- LaCo2: a 7.368 Å, volume per formula unit 50.0 Å³, X–Co distance 3.05 Å, energy of formation -0.03 eV per formula unit
- NdCo2: a 7.270 Å, volume per formula unit 48.0 Å³, X–Co distance 3.01 Å, energy of formation -0.33 eV per formula unit
- GdCo2: a 7.228 Å, volume per formula unit 47.2 Å³, X–Co distance 3.00 Å, energy of formation -0.48 eV per formula unit
- DyCo2: a 7.170 Å, volume per formula unit 46.1 Å³, X–Co distance 2.97 Å, energy of formation -0.62 eV per formula unit
- HoCo2: a 7.154 Å, volume per formula unit 45.8 Å³, X–Co distance 2.97 Å, energy of formation -0.66 eV per formula unit
- YbCo2: a 7.114 Å, volume per formula unit 45.0 Å³, X–Co distance 2.95 Å, energy of formation -0.15 eV per formula unit
- LuCo2: a 7.094 Å, volume per formula unit 44.6 Å³, X–Co distance 2.94 Å, energy of formation -0.80 eV per formula unit

---

# Co3E4 (Fd-3m), E = O, S and Se (±3 kJ/mol per atom)

| compound | a (Å) | volume per formula unit (Å³) | E–Co distance (Å) | energy of formation (kJ/mol) |
| --- | --- | --- | --- | --- |
| Co3O4 | 8.043 | 65.0 | 1.91 | -927 |
| Co3S4 | 9.458 | 105.8 | 2.25 | -343 |
| Co3Se4 | 9.864 | 120.0 | 2.30 | -252 |